## Relaxed crystal structures (computed, machine-learned potential, ±0.03 eV/atom)

Na3NbAs2O9
Space group P2_1/c (No. 14), 60 atoms in the conventional cell
Cell: a = 9.605 Å, b = 8.429 Å, c = 10.529 Å, β = 108.77 °
Na ×4 at 0.8373 0.4526 0.0060; neighbours 6 O at 2.25–2.74 Å
Na ×4 at 0.8022 0.7677 0.8535; neighbours 6 O at 2.26–2.76 Å
Na ×4 at 0.4665 0.5426 0.7378; neighbours 6 O at 2.28–2.96 Å
Nb ×4 at 0.7795 0.0777 0.1137; neighbours 6 O at 1.74–2.27 Å
As ×4 at 0.4256 0.2350 0.4756; neighbours 4 O at 1.64–1.74 Å
As ×4 at 0.9297 0.1717 0.8593; neighbours 4 O at 1.65–1.71 Å
O ×4 at 0.9874 0.0082 0.1287; neighbours 1 As at 1.70 Å, 1 Nb at 2.04 Å, 1 Na at 2.73 Å
O ×4 at 0.7809 0.9952 0.2652; neighbours 1 Nb at 1.74 Å, 3 Na at 2.39–2.96 Å
O ×4 at 0.5852 0.7163 0.1834; neighbours 1 As at 1.65 Å, 3 Na at 2.27–2.48 Å
O ×4 at 0.7789 0.1510 0.9057; neighbours 1 As at 1.68 Å, 1 Nb at 2.27 Å, 2 Na at 2.53–2.74 Å
O ×4 at 0.8801 0.2870 0.1920; neighbours 1 As at 1.71 Å, 1 Nb at 2.05 Å, 1 Na at 2.33 Å
O ×4 at 0.9640 0.6882 0.0504; neighbours 1 As at 1.65 Å, 3 Na at 2.26–2.48 Å
O ×4 at 0.6218 0.5829 0.9504; neighbours 1 As at 1.64 Å, 3 Na at 2.25–2.76 Å
O ×4 at 0.6789 0.8939 0.0013; neighbours 1 As at 1.74 Å, 1 Nb at 2.00 Å, 2 Na at 2.48–2.76 Å
O ×4 at 0.5958 0.1996 0.0693; neighbours 1 As at 1.71 Å, 1 Nb at 1.96 Å
Volume 201.8 Å³ per formula unit, formation energy -2.103 eV/atom

---

NaNiAsO4
Space group R-3 (No. 148), 42 atoms in the conventional cell
Cell: a = 4.926 Å, c = 26.350 Å
Na ×6 at 0.6667 0.3333 0.0457; neighbours 7 O at 2.20–2.85 Å
Ni ×6 at 0.6667 0.3333 0.1690; neighbours 6 O at 2.04 Å
As ×6 at 0.3333 0.6667 0.1004; neighbours 4 O at 1.65–1.70 Å
O ×6 at 0.3333 0.6667 0.0379; neighbours 1 As at 1.65 Å, 4 Na at 2.20–2.85 Å
O ×18 at 0.3435 0.9989 0.1211; neighbours 1 As at 1.70 Å, 2 Ni at 2.04 Å, 1 Na at 2.56 Å
Volume 92.3 Å³ per formula unit, formation energy -1.674 eV/atom

---

Na5As2O18
Space group Pc (No. 7), 50 atoms in the conventional cell
Cell: a = 7.569 Å, b = 9.229 Å, c = 12.094 Å, β = 103.37 °
Na ×2 at 0.5878 0.9660 0.0132; neighbours 7 O at 2.21–2.91 Å
Na ×2 at 0.2179 0.9810 0.2582; neighbours 7 O at 2.25–2.78 Å
Na ×2 at 0.5764 0.7708 0.7250; neighbours 5 O at 2.28–2.93 Å
Na ×2 at 0.2263 0.5298 0.0977; neighbours 6 O at 2.20–3.03 Å
Na ×2 at 0.9202 0.4928 0.8789; neighbours 4 O at 2.17–2.79 Å
As ×2 at 0.8963 0.2871 0.1385; neighbours 4 O at 1.66–1.79 Å
As ×2 at 0.2671 0.7057 0.8253; neighbours 4 O at 1.65–1.79 Å
O ×2 at 0.6051 0.5711 0.0228; neighbours 1 O at 1.20 Å
O ×2 at 0.7129 0.6676 0.0518; neighbours 1 O at 1.20 Å, 1 Na at 2.91 Å
O ×2 at 0.0447 0.9628 0.9732; neighbours 1 O at 1.20 Å
O ×2 at 0.9053 0.8947 0.9521; neighbours 1 O at 1.20 Å, 1 Na at 2.75 Å
O ×2 at 0.3952 0.7947 0.1438; neighbours 2 O at 1.34–1.36 Å, 3 Na at 2.74–2.86 Å
O ×2 at 0.3297 0.1887 0.9496; neighbours 1 O at 1.20 Å, 2 Na at 2.76–2.82 Å
O ×2 at 0.0845 0.2005 0.2317; neighbours 2 As at 1.79 Å, 1 Na at 2.25 Å
O ×2 at 0.8066 0.7859 0.3073; neighbours 1 O at 1.21 Å, 1 Na at 2.79 Å
O ×2 at 0.8765 0.1360 0.7495; neighbours 1 O at 1.21 Å, 1 Na at 2.78 Å
O ×2 at 0.4435 0.9360 0.1604; neighbours 1 O at 1.36 Å, 3 Na at 2.31–2.93 Å
O ×2 at 0.2489 0.7602 0.1824; neighbours 1 O at 1.34 Å, 2 Na at 2.27–2.35 Å
O ×2 at 0.3652 0.3158 0.9477; neighbours 1 O at 1.20 Å, 1 Na at 3.03 Å
O ×2 at 0.7551 0.1501 0.0935; neighbours 1 As at 1.66 Å, 2 Na at 2.21–2.43 Å
O ×2 at 0.4028 0.8490 0.8683; neighbours 1 As at 1.68 Å, 3 Na at 2.25–2.51 Å
O ×2 at 0.8054 0.3925 0.2218; neighbours 1 As at 1.66 Å, 2 Na at 2.17–2.30 Å
O ×2 at 0.3637 0.6029 0.7440; neighbours 1 As at 1.65 Å, 2 Na at 2.20–2.28 Å
O ×2 at 0.9796 0.3743 0.0421; neighbours 1 As at 1.66 Å, 2 Na at 2.21–2.33 Å
O ×2 at 0.1817 0.6219 0.9214; neighbours 1 As at 1.65 Å, 2 Na at 2.25–2.27 Å
Volume 411.0 Å³ per formula unit, formation energy -1.026 eV/atom

---

Na3AsO4
Space group Pmn2_1 (No. 31), 16 atoms in the conventional cell
Cell: a = 6.997 Å, b = 6.021 Å, c = 5.510 Å
Na ×2 at 0.0000 0.1527 0.4908; neighbours 4 O at 2.26–2.36 Å
Na ×4 at 0.2443 0.3241 0.9929; neighbours 4 O at 2.22–2.30 Å
As ×2 at 0.0000 0.8221 0.0031; neighbours 4 O at 1.68 Å
O ×2 at 0.0000 0.0880 0.9064; neighbours 1 As at 1.69 Å, 3 Na at 2.27–2.32 Å
O ×2 at 0.0000 0.8163 0.3083; neighbours 1 As at 1.68 Å, 3 Na at 2.22–2.26 Å
O ×4 at 0.3016 0.3096 0.4029; neighbours 1 As at 1.69 Å, 3 Na at 2.28–2.36 Å
Volume 116.1 Å³ per formula unit, formation energy -1.987 eV/atom

---

NaAs2O4
Space group C2/c (No. 15), 112 atoms in the conventional cell
Cell: a = 19.415 Å, b = 7.367 Å, c = 15.142 Å, β = 128.16 °
Na ×8 at 0.6214 0.7776 0.3501; neighbours 7 O at 2.33–2.84 Å
Na ×8 at 0.7308 0.0435 0.5691; neighbours 5 O at 2.27–2.64 Å
As ×8 at 0.0092 0.6278 0.9277; neighbours 3 O at 1.67–1.88 Å
As ×8 at 0.8384 0.3730 0.7834; neighbours 3 O at 1.76–1.83 Å, 1 As at 2.71 Å
As ×8 at 0.7003 0.5288 0.5912; neighbours 5 O at 1.64–1.89 Å, 2 As at 2.71–2.75 Å
As ×8 at 0.5351 0.4456 0.4005; neighbours 3 O at 1.77–1.83 Å, 1 As at 2.75 Å
O ×8 at 0.0862 0.5133 0.9344; neighbours 1 As at 1.67 Å, 2 Na at 2.27–2.35 Å
O ×8 at 0.9093 0.5394 0.7961; neighbours 2 As at 1.76–1.84 Å, 1 Na at 2.33 Å
O ×8 at 0.7752 0.3474 0.6311; neighbours 2 As at 1.78–1.83 Å, 1 Na at 2.37 Å
O ×8 at 0.7483 0.5156 0.7416; neighbours 2 As at 1.79–1.86 Å, 1 Na at 2.64 Å
O ×8 at 0.7342 0.7301 0.5865; neighbours 1 As at 1.64 Å, 3 Na at 2.32–2.84 Å
O ×8 at 0.5936 0.4913 0.5498; neighbours 2 As at 1.78–1.83 Å
O ×8 at 0.6430 0.4656 0.4398; neighbours 2 As at 1.79–1.89 Å, 2 Na at 2.54–2.57 Å
O ×8 at 0.4977 0.6669 0.3462; neighbours 2 As at 1.77–1.88 Å, 2 Na at 2.50–2.52 Å
Volume 106.4 Å³ per formula unit, formation energy -1.533 eV/atom

---

NaAsO6
Space group P2_1 (No. 4), 16 atoms in the conventional cell
Cell: a = 5.011 Å, b = 4.506 Å, c = 12.959 Å, β = 96.85 °
Na ×2 at 0.9591 0.1937 0.9111; neighbours 6 O at 2.34–2.69 Å
As ×2 at 0.4255 0.7118 0.9133; neighbours 3 O at 1.69–1.85 Å
O ×2 at 0.0869 0.6924 0.9104; neighbours 1 As at 1.69 Å, 3 Na at 2.34 Å
O ×2 at 0.5230 0.6024 0.0505; neighbours 2 As at 1.83–1.85 Å, 2 Na at 2.56–2.62 Å
O ×2 at 0.1979 0.7935 0.2914; neighbours 1 O at 1.21 Å, 1 Na at 2.69 Å
O ×2 at 0.2115 0.0386 0.3289; neighbours 1 O at 1.21 Å
O ×2 at 0.2843 0.9369 0.5842; neighbours 1 O at 1.22 Å
O ×2 at 0.7485 0.6982 0.4373; neighbours 1 O at 1.22 Å
Volume 145.2 Å³ per formula unit, formation energy -0.848 eV/atom

---

Na7As11O31
Space group P1 (No. 1), 147 atoms in the conventional cell
Cell: a = 11.102 Å, b = 11.124 Å, c = 16.045 Å, α = 89.78 °, β = 89.98 °, γ = 60.20 °
Na: neighbours 5 to 8 O at 2.20–3.05 Å
As: neighbours 4 to 6 O at 1.63–1.93 Å, 0 to 3 As at 2.70–2.76 Å
O: neighbours 1 to 2 As at 1.63–1.93 Å, 1 to 3 Na at 2.20–3.05 Å
Volume 573.1 Å³ per formula unit, formation energy -1.664 eV/atom

NaAs2O6
Space group P2_1/c (No. 14), 36 atoms in the conventional cell
Cell: a = 5.373 Å, b = 9.392 Å, c = 8.679 Å, β = 98.74 °
Na ×4 at 0.8706 0.3154 0.0353; neighbours 7 O at 2.34–3.00 Å
As ×4 at 0.2932 0.4045 0.7607; neighbours 4 O at 1.66–1.71 Å
As ×4 at 0.3676 0.4016 0.4078; neighbours 6 O at 1.76–1.90 Å, 1 As at 2.70 Å
O ×4 at 0.6663 0.4161 0.5351; neighbours 2 As at 1.80 Å, 1 Na at 2.44 Å
O ×4 at 0.0663 0.3719 0.3002; neighbours 1 As at 1.76 Å, 2 Na at 2.44–3.00 Å
O ×4 at 0.4686 0.2822 0.8768; neighbours 2 As at 1.71–1.84 Å, 1 Na at 2.40 Å
O ×4 at 0.2206 0.3351 0.5798; neighbours 2 As at 1.69–1.90 Å, 1 Na at 2.34 Å
O ×4 at 0.0468 0.4464 0.8462; neighbours 1 As at 1.66 Å, 2 Na at 2.36–2.47 Å
O ×4 at 0.5070 0.4547 0.2331; neighbours 2 As at 1.70–1.86 Å
Volume 108.2 Å³ per formula unit, formation energy -1.360 eV/atom

Na8AsO3
Space group P4/mmm (No. 123), 12 atoms in the conventional cell
Cell: a = 5.962 Å, c = 5.797 Å
Na ×8 at 0.7698 0.7698 0.2613; neighbours 3 O at 2.46–2.53 Å, 1 As at 2.73 Å
As ×1 at 0.5000 0.5000 0.0000; neighbours 8 Na at 2.73 Å
O ×2 at 0.5000 0.0000 0.5000; neighbours 8 Na at 2.53 Å
O ×1 at 0.0000 0.0000 0.0000; neighbours 8 Na at 2.46 Å
Volume 206.0 Å³ per formula unit, formation energy -0.974 eV/atom

NaAsO6
Space group P2_1 (No. 4), 16 atoms in the conventional cell
Cell: a = 5.145 Å, b = 4.614 Å, c = 9.225 Å, β = 99.33 °
Na ×2 at 0.2621 0.1610 0.9835; neighbours 10 O at 2.37–3.05 Å
As ×2 at 0.3239 0.2970 0.5518; neighbours 3 O at 1.78–1.80 Å
O ×2 at 0.4306 0.2911 0.7470; neighbours 1 O at 1.52 Å, 1 As at 1.80 Å, 1 Na at 2.55 Å
O ×2 at 0.6141 0.4309 0.4909; neighbours 2 As at 1.78 Å
O ×2 at 0.7401 0.1547 0.9471; neighbours 1 O at 1.41 Å, 4 Na at 2.37–2.65 Å
O ×2 at 0.6737 0.1062 0.7951; neighbours 2 O at 1.41–1.52 Å, 2 Na at 2.88–2.96 Å
O ×2 at 0.0392 0.1009 0.2264; neighbours 1 O at 1.21 Å, 2 Na at 2.69–3.05 Å
O ×2 at 0.1144 0.7921 0.7598; neighbours 1 O at 1.21 Å, 1 Na at 2.69 Å
Volume 108.1 Å³ per formula unit, formation energy -0.646 eV/atom

NaAsO3
Space group Pm-3m (No. 221), 5 atoms in the conventional cell
Cell: a = 3.598 Å
Na ×1 at 0.5000 0.5000 0.5000; neighbours 12 O at 2.54 Å
As ×1 at 0.0000 0.0000 0.0000; neighbours 6 O at 1.80 Å
O ×3 at 0.0000 0.0000 0.5000; neighbours 2 As at 1.80 Å, 4 Na at 2.54 Å
Volume 46.6 Å³ per formula unit, formation energy -1.448 eV/atom

Na2As4O11
Space group C2/c (No. 15), 68 atoms in the conventional cell
Cell: a = 9.017 Å, b = 8.239 Å, c = 11.485 Å, β = 102.66 °
Na ×8 at 0.8628 0.5987 0.0355; neighbours 7 O at 2.25–2.96 Å
As ×8 at 0.2462 0.2893 0.6667; neighbours 4 O at 1.62–1.72 Å
As ×8 at 0.4570 0.4582 0.8822; neighbours 6 O at 1.78–1.84 Å, 1 As at 2.73 Å
O ×8 at 0.1121 0.4200 0.6181; neighbours 1 As at 1.62 Å, 2 Na at 2.25–2.35 Å
O ×8 at 0.7127 0.5893 0.6412; neighbours 2 As at 1.69–1.84 Å, 1 Na at 2.53 Å
O ×8 at 0.8983 0.8013 0.6015; neighbours 2 As at 1.70–1.82 Å
O ×8 at 0.8179 0.8015 0.8178; neighbours 2 As at 1.72–1.84 Å, 2 Na at 2.71–2.96 Å
O ×8 at 0.9194 0.8967 0.0251; neighbours 2 As at 1.81 Å, 2 Na at 2.49–2.52 Å
O ×4 at 0.0000 0.0400 0.7500; neighbours 2 As at 1.78 Å
Volume 208.1 Å³ per formula unit, formation energy -1.609 eV/atom

Na2Zr4As3P3O24
Space group R32 (No. 155), 108 atoms in the conventional cell
Cell: a = 8.981 Å, c = 22.798 Å
Na ×6 at 0.3333 0.6667 0.4199; neighbours 6 O at 2.45–2.57 Å
Zr ×6 at 0.3333 0.6667 0.2768; neighbours 6 O at 2.03–2.11 Å
Zr ×6 at 0.6667 0.3333 0.4354; neighbours 6 O at 2.05–2.09 Å
As ×9 at 0.2894 0.0000 0.5000; neighbours 4 O at 1.66 Å
P ×9 at 0.9594 0.6260 0.3333; neighbours 4 O at 1.53 Å
O ×18 at 0.3565 0.4946 0.3336; neighbours 1 P at 1.53 Å, 1 Zr at 2.11 Å, 1 Na at 2.57 Å
O ×18 at 0.6900 0.5163 0.4967; neighbours 1 As at 1.66 Å, 1 Zr at 2.09 Å, 1 Na at 2.45 Å
O ×18 at 0.1967 0.0206 0.5602; neighbours 1 As at 1.66 Å, 1 Zr at 2.03 Å
O ×18 at 0.8622 0.5247 0.3879; neighbours 1 P at 1.53 Å, 1 Zr at 2.05 Å
Volume 530.9 Å³ per formula unit, formation energy -2.702 eV/atom

Na3PrAs2O8
Space group P-3m1 (No. 164), 14 atoms in the conventional cell
Cell: a = 5.841 Å, c = 6.993 Å
Na ×2 at 0.3333 0.6667 0.1669; neighbours 10 O at 2.11–3.00 Å
Na ×1 at 0.0000 0.0000 0.5000; neighbours 6 O at 2.77 Å
Pr ×1 at 0.0000 0.0000 0.0000; neighbours 6 O at 2.30 Å
As ×2 at 0.3333 0.6667 0.7018; neighbours 4 O at 1.63–1.70 Å
O ×2 at 0.3333 0.6667 0.4686; neighbours 1 As at 1.63 Å, 1 Na at 2.11 Å
O ×6 at 0.1799 0.8201 0.7995; neighbours 1 As at 1.70 Å, 1 Pr at 2.30 Å, 4 Na at 2.77–3.00 Å
Volume 206.6 Å³ per formula unit, formation energy -2.181 eV/atom